Crystal structure (calculated, machine-learned potential, ±0.03 eV per atom)

RbOs2O9
Space group Pna2_1 (No. 33), 48 atoms in the conventional cell
Cell: a = 10.671 Å, b = 5.268 Å, c = 13.168 Å
Rb ×4 at 0.1109 0.2527 0.1580; neighbours 13 O at 2.85–3.55 Å
Os ×4 at 0.1305 0.1695 0.5068; neighbours 5 O at 1.71–2.18 Å
Os ×4 at 0.1771 0.2566 0.8178; neighbours 5 O at 1.71–2.17 Å
O ×4 at 0.3349 0.2977 0.7958; neighbours 1 Os at 1.72 Å, 2 Rb at 3.06–3.44 Å
O ×4 at 0.0848 0.4668 0.7530; neighbours 1 Os at 1.71 Å, 1 Rb at 2.85 Å
O ×4 at 0.3707 0.3461 0.0251; neighbours 1 Os at 1.72 Å, 2 Rb at 3.15–3.32 Å
O ×4 at 0.2409 0.3222 0.5790; neighbours 1 Os at 1.71 Å, 2 Rb at 2.95–3.55 Å
O ×4 at 0.1259 0.1656 0.9368; neighbours 1 Os at 1.73 Å, 1 Rb at 2.95 Å
O ×4 at 0.4956 0.2429 0.5694; neighbours 1 Os at 1.72 Å, 2 Rb at 3.05–3.14 Å
O ×4 at 0.3503 0.4804 0.2505; neighbours 1 Os at 1.73 Å, 2 Rb at 3.07–3.28 Å
O ×4 at 0.1021 0.2918 0.3873; neighbours 1 Os at 1.73 Å, 1 Rb at 3.03 Å
O ×4 at 0.2962 0.0824 0.4160; neighbours 2 Os at 2.17–2.18 Å
Volume 185.1 Å³ per formula unit, formation energy -10.78 eV per formula unit

---

Crystal structures (±0.05 eV per atom)

Cu2Fe3TiP6O24
Space group P1 (No. 1), 36 atoms in the conventional cell
Cell: a = 8.222 Å, b = 8.253 Å, c = 8.467 Å, α = 117.44 °, β = 92.60 °, γ = 118.21 °
Ti ×1 at 0.8599 0.2920 0.1478
Fe ×1 at 0.1418 0.7089 0.8512
Fe ×1 at 0.3561 0.2860 0.6470
Fe ×1 at 0.6368 0.7032 0.3449
Cu ×1 at 0.9989 0.9968 0.9972
Cu ×1 at 0.5023 0.0037 0.5092
P ×1 at 0.4422 0.2070 0.9626
P ×1 at 0.7450 0.4822 0.5332
P ×1 at 0.0421 0.7978 0.2513
P ×1 at 0.5591 0.7832 0.0309
P ×1 at 0.9529 0.2060 0.7502
P ×1 at 0.2587 0.5233 0.4674
O ×1 at 0.3269 0.4049 0.5125
O ×1 at 0.5320 0.5744 0.8806
O ×1 at 0.9011 0.6641 0.7255
O ×1 at 0.1122 0.1787 0.6882
O ×1 at 0.8184 0.3753 0.3810
O ×1 at 0.5822 0.2955 0.5434
O ×1 at 0.0528 0.8336 0.0888
O ×1 at 0.2399 0.9574 0.4119
O ×1 at 0.3964 0.8115 0.9945
O ×1 at 0.4428 0.1758 0.7713
O ×1 at 0.7627 0.9760 0.0678
O ×1 at 0.9985 0.4327 0.8219
O ×1 at 0.9845 0.5630 0.1781
O ×1 at 0.2419 0.0270 0.9420
O ×1 at 0.5640 0.8096 0.2280
O ×1 at 0.6080 0.1878 0.0230
O ×1 at 0.7545 0.0374 0.5876
O ×1 at 0.9366 0.1660 0.9142
O ×1 at 0.4212 0.7023 0.4435
O ×1 at 0.1959 0.6436 0.6187
O ×1 at 0.8844 0.8256 0.3221
O ×1 at 0.0986 0.3475 0.2720
O ×1 at 0.4771 0.4240 0.1126
O ×1 at 0.6717 0.5960 0.4777
Volume 423.1 Å³ per formula unit, formation energy -77.95 eV per formula unit

---

NdPd2Ga
Space group Pnma (No. 62), 16 atoms in the conventional cell
Cell: a = 7.451 Å, b = 7.014 Å, c = 5.692 Å
Nd ×4 at 0.9670 0.2500 0.8520
Ga ×4 at 0.6182 0.2500 0.1493
Pd ×8 at 0.8213 0.0521 0.4111
Volume 74.4 Å³ per formula unit, formation energy -3.74 eV per formula unit